Relaxed crystal structures (calculated, ±1.2 kcal/mol per atom)

CeCu4Ga
Space group P-6m2 (No. 187), 6 atoms in the conventional cell
Cell: a = 5.230 Å, c = 4.059 Å
Ce ×1 at 0.0000 0.0000 0.0000; neighbours 15 Cu at 3.02–3.31 Å, 3 Ga at 3.02 Å, 2 Ce at 4.06 Å
Ga ×1 at 0.3333 0.6667 0.0000; neighbours 9 Cu at 2.54–3.02 Å, 3 Ce at 3.02 Å
Cu ×1 at 0.6667 0.3333 0.0000; neighbours 6 Cu at 2.52 Å, 3 Ga at 3.02 Å, 3 Ce at 3.02 Å
Cu ×3 at 0.9962 0.4981 0.5000; neighbours 6 Cu at 2.52–2.64 Å, 2 Ga at 2.54 Å, 4 Ce at 3.31 Å
Volume 96.1 Å³ per formula unit, formation energy -35 kcal/mol
Same arrangement of atoms: PrPdCu4, YCo4Al, SmCo4Ag, CeRhPt4

GdCo5P3
Space group Pnma (No. 62), 36 atoms in the conventional cell
Cell: a = 11.756 Å, b = 3.651 Å, c = 10.301 Å
Gd ×4 at 0.2034 0.2500 0.5836; neighbours 8 P at 2.80–3.76 Å, 12 Co at 2.90–3.62 Å, 2 Gd at 3.65 Å
Co ×4 at 0.4897 0.2500 0.7143; neighbours 5 P at 2.22–2.57 Å, 8 Co at 2.63–2.77 Å, 2 Gd at 3.26–3.62 Å
Co ×4 at 0.9884 0.2500 0.4065; neighbours 4 P at 2.30 Å, 5 Co at 2.57–2.71 Å, 3 Gd at 2.90–3.12 Å
Co ×4 at 0.6764 0.2500 0.2203; neighbours 4 P at 2.17–2.34 Å, 5 Co at 2.57–2.76 Å, 3 Gd at 3.07–3.15 Å
Co ×4 at 0.1974 0.2500 0.8830; neighbours 4 P at 2.28–2.30 Å, 5 Co at 2.53–2.64 Å, 3 Gd at 2.99–3.08 Å
Co ×4 at 0.4326 0.2500 0.4675; neighbours 4 P at 2.15–2.23 Å, 7 Co at 2.51–2.77 Å, 1 Gd at 2.95 Å
P ×4 at 0.6118 0.2500 0.4181; neighbours 7 Co at 2.17–2.57 Å, 2 Gd at 2.84 Å
P ×4 at 0.3700 0.2500 0.2715; neighbours 7 Co at 2.15–2.46 Å, 3 Gd at 2.80–3.76 Å
P ×4 at 0.8910 0.2500 0.6016; neighbours 7 Co at 2.22–2.34 Å, 3 Gd at 2.86–3.68 Å
Volume 110.5 Å³ per formula unit, formation energy -175 kcal/mol

ReTeN
Space group P4/nmm (No. 129), 6 atoms in the conventional cell, origin choice 2
Cell: a = 3.434 Å, c = 8.523 Å
Re ×2 at 0.2500 0.2500 0.1274; neighbours 4 N at 2.03 Å, 4 Te at 2.93 Å
Te ×2 at 0.2500 0.2500 0.6805; neighbours 4 Re at 2.93 Å
N ×2 at 0.2500 0.7500 0.0000; neighbours 4 Re at 2.03 Å
Volume 50.3 Å³ per formula unit, formation energy 25 kcal/mol

TmH3O3
Space group P6_3/m (No. 176), 14 atoms in the conventional cell
Cell: a = 6.222 Å, c = 3.472 Å
Tm ×2 at 0.6667 0.3333 0.2500; neighbours 9 O at 2.37–2.43 Å
H ×6 at 0.1378 0.2772 0.2500; neighbours 1 O at 0.96 Å
O ×6 at 0.3119 0.3976 0.2500; neighbours 1 H at 0.96 Å, 3 Tm at 2.37–2.43 Å
Volume 58.2 Å³ per formula unit, formation energy -349 kcal/mol
Same arrangement of atoms: LaH3O3, PrH3O3

Nb3H20C5Cl7O5
Space group P-1 (No. 2), 80 atoms in the conventional cell
Cell: a = 9.616 Å, b = 9.972 Å, c = 11.915 Å, α = 67.74 °, β = 89.78 °, γ = 65.62 °
Nb ×2 at 0.3786 0.3755 0.4934; neighbours 1 O at 2.22 Å, 4 Cl at 2.45–2.47 Å, 2 Nb at 2.89 Å
Nb ×2 at 0.4294 0.5049 0.6607; neighbours 1 O at 2.24 Å, 4 Cl at 2.45 Å, 2 Nb at 2.89 Å
Nb ×2 at 0.3050 0.7167 0.4012; neighbours 5 Cl at 2.45–2.59 Å
H ×2 at 0.2101 0.2529 0.4014; neighbours 1 O at 1.00 Å
H ×2 at 0.1382 0.0924 0.5411; neighbours 1 C at 1.09 Å
H ×2 at 0.3408 0.9984 0.6003; neighbours 1 C at 1.09 Å
H ×2 at 0.2050 0.1325 0.6571; neighbours 1 C at 1.09 Å
H ×2 at 0.3616 0.4016 0.9027; neighbours 1 O at 1.00 Å
H ×2 at 0.2432 0.5990 0.9595; neighbours 1 C at 1.09 Å
H ×2 at 0.4134 0.6242 0.9236; neighbours 1 C at 1.09 Å
H ×2 at 0.2379 0.7436 0.8132; neighbours 1 C at 1.09 Å
H ×2 at 0.1193 0.1797 0.2789; neighbours 1 O at 0.97 Å
H ×2 at 0.0341 0.4016 0.0931; neighbours 1 C at 1.09 Å
H ×2 at 0.9372 0.4596 0.2071; neighbours 1 C at 1.09 Å
H ×2 at 0.1002 0.4957 0.1661; neighbours 1 C at 1.09 Å
H ×2 at 0.2796 0.2187 0.0141; neighbours 1 O at 0.98 Å
H ×2 at 0.6024 0.1232 0.0701; neighbours 1 C at 1.09 Å
H ×2 at 0.4863 0.1199 0.1867; neighbours 1 C at 1.09 Å
H ×2 at 0.5083 0.9962 0.1064; neighbours 1 C at 1.09 Å
H ×2 at 0.1091 0.1126 0.0978; neighbours 1 O at 0.97 Å
H ×2 at 0.1391 0.0044 0.9565; neighbours 1 C at 1.09 Å
H ×2 at 0.9583 0.1808 0.9049; neighbours 1 C at 1.09 Å
H ×2 at 0.1239 0.1905 0.8446; neighbours 1 C at 1.09 Å
C ×2 at 0.2322 0.1077 0.5764; neighbours 3 H at 1.09 Å, 1 O at 1.43 Å
C ×2 at 0.3093 0.6252 0.8866; neighbours 3 H at 1.09 Å, 1 O at 1.43 Å
C ×2 at 0.0492 0.4129 0.1791; neighbours 3 H at 1.09 Å, 1 O at 1.43 Å
C ×2 at 0.4980 0.1130 0.0978; neighbours 3 H at 1.09 Å, 1 O at 1.42 Å
C ×2 at 0.0837 0.1353 0.9271; neighbours 3 H at 1.09 Å, 1 O at 1.43 Å
Cl ×2 at 0.0624 0.9862 0.2771; neighbours 1 Nb at 2.59 Å
Cl ×2 at 0.2737 0.3560 0.6841; neighbours 2 Nb at 2.46 Å
Cl ×2 at 0.4385 0.3483 0.2993; neighbours 2 Nb at 2.46 Å
Cl ×2 at 0.6426 0.2518 0.8078; neighbours 2 Nb at 2.46 Å
Cl ×2 at 0.5822 0.0996 0.6069; neighbours 2 Nb at 2.45 Å
Cl ×2 at 0.1284 0.6042 0.3783; neighbours 2 Nb at 2.45 Å
Cl ×2 at 0.1884 0.7577 0.5765; neighbours 2 Nb at 2.45 Å
O ×2 at 0.2435 0.2439 0.4840; neighbours 1 H at 1.00 Å, 1 C at 1.43 Å, 1 Nb at 2.22 Å
O ×2 at 0.3499 0.5062 0.8375; neighbours 1 H at 1.00 Å, 1 C at 1.43 Å, 1 Nb at 2.24 Å
O ×2 at 0.1552 0.2598 0.2722; neighbours 1 H at 0.97 Å, 1 C at 1.43 Å
O ×2 at 0.3693 0.2423 0.0053; neighbours 1 H at 0.98 Å, 1 C at 1.42 Å
O ×2 at 0.1239 0.1785 0.0189; neighbours 1 H at 0.97 Å, 1 C at 1.43 Å
Volume 473.6 Å³ per formula unit, formation energy -724 kcal/mol

Mg11Ti25O60
Space group P1 (No. 1), 96 atoms in the conventional cell
Cell: a = 10.369 Å, b = 11.210 Å, c = 11.245 Å, α = 99.56 °, β = 110.01 °, γ = 111.12 °
Mg: neighbours 6 O at 1.99–2.22 Å
Ti: neighbours 6 O at 1.75–2.24 Å, 0 to 1 Ti at 2.89 Å
O: neighbours 2 to 4 Ti at 1.75–2.24 Å, 0 to 2 Mg at 1.99–2.22 Å
Volume 1081.4 Å³ per formula unit, formation energy -7223 kcal/mol

Ca3Sn2S7
Space group Ima2 (No. 46), 96 atoms in the conventional cell
Cell: a = 27.434 Å, b = 6.447 Å, c = 14.192 Å
Ca ×4 at 0.0000 0.5000 0.4911; neighbours 8 S at 2.80–3.30 Å
Ca ×4 at 0.2500 0.9986 0.2746; neighbours 6 S at 2.82–2.89 Å
Ca ×8 at 0.3284 0.9983 0.0061; neighbours 6 S at 2.81–2.88 Å
Ca ×8 at 0.3931 0.5020 0.2275; neighbours 6 S at 2.75–2.93 Å
Sn ×4 at 0.2500 0.5801 0.0923; neighbours 4 S at 2.35–2.40 Å
Sn ×8 at 0.3936 0.0634 0.4175; neighbours 4 S at 2.34–2.46 Å
Sn ×4 at 0.5000 0.0000 0.2334; neighbours 4 S at 2.32–2.42 Å
S ×8 at 0.3167 0.7477 0.1690; neighbours 1 Sn at 2.39 Å, 3 Ca at 2.75–2.86 Å
S ×4 at 0.2500 0.7431 0.9402; neighbours 1 Sn at 2.40 Å, 3 Ca at 2.82–2.86 Å
S ×4 at 0.2500 0.2158 0.0966; neighbours 1 Sn at 2.35 Å, 3 Ca at 2.87–2.89 Å
S ×8 at 0.3283 0.2416 0.3409; neighbours 1 Sn at 2.39 Å, 3 Ca at 2.82–2.93 Å
S ×8 at 0.4041 0.2639 0.0629; neighbours 1 Sn at 2.36 Å, 3 Ca at 2.81–3.30 Å
S ×8 at 0.4601 0.2467 0.3364; neighbours 2 Sn at 2.42–2.46 Å, 2 Ca at 2.91–2.95 Å
S ×8 at 0.4048 0.7043 0.4048; neighbours 1 Sn at 2.34 Å, 3 Ca at 2.85–3.17 Å
S ×8 at 0.4539 0.7833 0.1375; neighbours 1 Sn at 2.32 Å, 2 Ca at 2.78–2.80 Å
Volume 313.8 Å³ per formula unit, formation energy -402 kcal/mol

Sm2AgZn
Space group Fm-3m (No. 225), 16 atoms in the conventional cell
Cell: a = 7.281 Å
Sm ×8 at 0.2500 0.7500 0.2500; neighbours 4 Ag at 3.15 Å, 4 Zn at 3.15 Å, 6 Sm at 3.64 Å
Zn ×4 at 0.0000 0.5000 0.0000; neighbours 8 Sm at 3.15 Å
Ag ×4 at 0.0000 0.5000 0.5000; neighbours 8 Sm at 3.15 Å
Volume 96.5 Å³ per formula unit, formation energy -27 kcal/mol
Same arrangement of atoms: Sc2HgTl, Y2CuGa, BeFe2P, Er2IrNi